## Crystal structures of CoNi2Se4 (computed, from a machine-learned potential, ±7 meV/atom)

A) C2/m, 113.8 Å³ per formula unit, energy above the lowest 9 meV/atom; a = 11.846 Å, b = 3.586 Å, c = 6.129 Å, β = 119.0 °
   Co (0.000, 0.000, 0.500): 6 Se at 2.41–2.43 Å
   Ni (0.264, 0.000, 0.789): 6 Se at 2.37–2.53 Å
   Se (0.113, 0.000, 0.949): 3 Ni at 2.37–2.42 Å, 1 Co at 2.41 Å
   Se (0.367, 0.000, 0.522): 2 Co at 2.43 Å, 3 Ni at 2.47–2.53 Å

B) Cm, 115.0 Å³ per formula unit, energy above the lowest 0 meV/atom; a = 12.018 Å, b = 3.584 Å, c = 6.142 Å, β = 119.6 °
   Co (0.260, 0.000, 0.279): 6 Se at 2.35–2.48 Å
   Ni (0.498, 0.500, 0.002): 6 Se at 2.41–2.49 Å
   Ni (0.240, 0.500, 0.722): 6 Se at 2.37–2.49 Å
   Se (0.122, 0.000, 0.453): 3 Ni at 2.37–2.41 Å, 1 Co at 2.38 Å
   Se (0.380, 0.500, 0.538): 2 Co at 2.35 Å, 2 Ni at 2.44–2.48 Å
   Se (0.365, 0.000, 0.027): 1 Co at 2.43 Å, 4 Ni at 2.46–2.49 Å
   Se (0.136, 0.500, 0.979): 3 Ni at 2.45–2.49 Å, 2 Co at 2.48 Å